## Mixtures of solids and their lowest-energy products at 0 K (calculated)

19 SiTe2 + 19 MgTe → 11 Te + 19 MgTe2 + Si19Te8
Formation energies (kcal/mol): SiTe2 1.77; MgTe -49.60; Te 0.00; MgTe2 -52.36; Si19Te8 -2.68.
ΔE = 11×(0.00) + 19×(-52.36) + 1×(-2.68) − 19×(1.77) − 19×(-49.60) ≈ -89 ± 40 kcal/mol

Ce2Se3 + Nd2Se3: no products of lower energy found

WCl4 + Pd: no products of lower energy found

SiF4 + PdF2: no products of lower energy found

3 V2O5 + 10 Ho → 6 V + 5 Ho2O3
Formation energies (kcal/mol): V2O5 -375.22; Ho 0.00; V 0.00; Ho2O3 -451.24.
ΔE = 6×(0.00) + 5×(-451.24) − 3×(-375.22) − 10×(0.00) ≈ -1131 ± 14 kcal/mol

2 TiI4 + Hg2I2 → 2 HgI2 + 2 TiI3
Formation energies (kcal/mol): TiI4 -92.7; Hg2I2 -27.5; HgI2 -25.1; TiI3 -86.2.
ΔE = 2×(-25.1) + 2×(-86.2) − 2×(-92.7) − 1×(-27.5) ≈ -10 ± 2 kcal/mol

2 FeCl3 + 2 Sm → Fe + FeCl2 + 2 SmCl2
Formation energies (kcal/mol): FeCl3 -97.8; Sm 0.0; Fe 0.0; FeCl2 -82.5; SmCl2 -191.6.
ΔE = 1×(0.0) + 1×(-82.5) + 2×(-191.6) − 2×(-97.8) − 2×(0.0) ≈ -270 ± 5 kcal/mol

3 Np2S5 + 10 Tm → Np + 5 NpS + 10 TmS
Formation energies (kcal/mol): Np2S5 -251.8; Tm 0.0; Np 0.0; NpS -87.9; TmS -103.6.
ΔE = 1×(0.0) + 5×(-87.9) + 10×(-103.6) − 3×(-251.8) − 10×(0.0) ≈ -720 ± 60 kcal/mol

CuBr2 + WBr4: no products of lower energy found

Yb2S3 + US3: no products of lower energy found

---

3 SiTe2 + 4 Er = 3 Si + 2 Er2Te3   -386 ± 11 kcal/mol
3 B2S3 + 6 Eu = 4 B + 5 EuS + EuB2S4   -557 ± 17 kcal/mol
WCl6 + PmCl3: no products of lower energy found
Ce2Se3 + 2 Pm = Ce + CeSe + 2 PmSe   -42 ± 6 kcal/mol

---

## Relaxed crystal structure (±0.03 eV/atom)

Si19Te8
Space group R3c (No. 161), 162 atoms in the conventional cell
Cell: a = 14.728 Å, c = 18.211 Å
Si ×18 at 0.8193 0.7308 0.5609; neighbours 3 Si at 2.34–2.37 Å, 1 Te at 2.71 Å
Si ×6 at 0.0000 0.0000 0.1426; neighbours 3 Si at 2.37 Å, 1 Te at 2.59 Å
Si ×18 at 0.9119 0.8184 0.6688; neighbours 3 Si at 2.37 Å, 1 Te at 2.58 Å
Si ×18 at 0.1805 0.2481 0.4305; neighbours 3 Si at 2.34–2.37 Å, 1 Te at 2.58 Å
Si ×18 at 0.2479 0.0074 0.2485; neighbours 4 Si at 2.37 Å
Si ×18 at 0.2150 0.4402 0.6099; neighbours 3 Si at 2.34 Å, 1 Te at 2.60 Å
Si ×18 at 0.1534 0.6435 0.5284; neighbours 3 Si at 2.34–2.38 Å, 1 Te at 2.65 Å
Te ×18 at 0.1199 0.2475 0.5638; neighbours 3 Si at 2.58–2.71 Å
Te ×18 at 0.0078 0.2559 0.7466; neighbours 1 Si at 2.58 Å
Te ×6 at 0.0000 0.0000 0.3128; neighbours 3 Si at 2.65 Å
Te ×6 at 0.0000 0.0000 0.5005; neighbours 1 Si at 2.59 Å
Volume 570.2 Å³ per formula unit, formation energy -0.004 eV/atom

---

## Z2SiTeO4 in Pbcm (No. 57): Z = Ce, Pr, Nd, Sm and Gd (±0.7 kcal/mol per atom)

- Ce2SiTeO4: a 6.339 Å, b 7.229 Å, c 11.209 Å, volume per formula unit 128.4 Å³, Z–O distance 2.48 Å, energy of formation -608 kcal/mol
- Pr2SiTeO4: a 6.299 Å, b 7.190 Å, c 11.151 Å, volume per formula unit 126.3 Å³, Z–O distance 2.46 Å, energy of formation -602 kcal/mol
- Nd2SiTeO4: a 6.266 Å, b 7.150 Å, c 11.110 Å, volume per formula unit 124.4 Å³, Z–O distance 2.45 Å, energy of formation -602 kcal/mol
- Sm2SiTeO4: a 6.207 Å, b 7.086 Å, c 11.055 Å, volume per formula unit 121.6 Å³, Z–O distance 2.43 Å, energy of formation -597 kcal/mol
- Gd2SiTeO4: a 6.156 Å, b 7.028 Å, c 10.996 Å, volume per formula unit 118.9 Å³, Z–O distance 2.41 Å, energy of formation -597 kcal/mol

---

## Median bond lengths in relaxed crystals

bond   neighbours  average length, median (Å)  average length, middle 80% (Å)  crystals  example
Si–Te  4           2.52                        2.49–2.55                       8         K7Si8Te20
Ge–Te  4           2.62                        2.55–2.94                       28        Ag8GeTe6
Sn–Te  4           2.77                        2.74–2.79                       16        Cu2SnTe3

---

## Mixtures of solids and their lowest-energy products at 0 K

SiTe2 + CrTe3 = 2 Te + CrSiTe3   -13 ± 6 kcal/mol
NaBr + InBr3: no products of lower energy found
Dy2O3 + Zr: no products of lower energy found
ErCl3 + Zr: no products of lower energy found
TcCl4 + BiCl3: no products of lower energy found
AuBr3 + Ho = Au + HoBr3   -178 ± 2 kcal/mol

---

SiTe2 + 2 Be → Si + 2 BeTe
Formation energies (kJ/mol): SiTe2 7; Be 0; Si 0; BeTe -108.
ΔE = 1×(0) + 2×(-108) − 1×(7) − 2×(0) = -223 ± 18 kJ/mol

BaO + Ag: no products of lower energy found

CeSe2 + Mg → CeSe + MgSe
Formation energies (kJ/mol): CeSe2 -569; Mg 0; CeSe -419; MgSe -294.
ΔE = 1×(-419) + 1×(-294) − 1×(-569) − 1×(0) = -144 ± 15 kJ/mol

2 GaCl3 + Pb → 2 GaCl2 + PbCl2
Formation energies (kJ/mol): GaCl3 -522.1; Pb 0.0; GaCl2 -360.9; PbCl2 -358.7.
ΔE = 2×(-360.9) + 1×(-358.7) − 2×(-522.1) − 1×(0.0) ≈ -36 ± 17 kJ/mol

---

## Cu2XSnTe4 in I-42m (No. 121): X = Zn, Cd and Hg

compound: Cu2ZnSnTe4, Cu2CdSnTe4, Cu2HgSnTe4
a (Å): 6.075, 6.207, 6.200
c (Å): 12.178, 12.237, 12.224
volume per formula unit (Å³): 224.7, 235.7, 235.0
X–Te distance (Å): 2.65, 2.80, 2.80
energy of formation (kcal/mol): -58, -55, -41